Crystal structures (calculated, from a machine-learned potential, ±0.05 eV per atom)

MgZn2MoWO6
Space group R3 (No. 146), 33 atoms in the conventional cell
Cell: a = 5.225 Å, c = 15.236 Å
Mg ×3 at 0.3333 0.6667 0.5097; neighbours 6 O at 2.06–2.08 Å
Zn ×3 at 0.3333 0.6667 0.3452; neighbours 6 O at 2.12 Å
Zn ×3 at 0.6667 0.3333 0.5853; neighbours 3 O at 1.91 Å
Mo ×3 at 0.0000 0.0000 0.4983; neighbours 6 O at 2.08–2.22 Å
W ×3 at 0.6667 0.3333 0.3570; neighbours 6 O at 2.08–2.21 Å
O ×9 at 0.6621 0.6963 0.5935; neighbours 2 Zn at 1.91–2.12 Å, 1 Mg at 2.08 Å, 1 W at 2.21 Å, 1 Mo at 2.22 Å
O ×9 at 0.3397 0.3502 0.4304; neighbours 1 Mg at 2.06 Å, 1 Mo at 2.08 Å, 1 W at 2.08 Å, 1 Zn at 2.12 Å
Volume 120.1 Å³ per formula unit, formation energy -18.51 eV per formula unit

KAlSb4
Space group Pnma (No. 62), 24 atoms in the conventional cell
Cell: a = 10.293 Å, b = 4.200 Å, c = 17.805 Å
K ×4 at 0.3240 0.2500 0.9336; neighbours 10 Sb at 3.57–4.26 Å, 1 Al at 3.81 Å, 4 K at 4.20–4.81 Å
Al ×4 at 0.1811 0.2500 0.1312; neighbours 4 Sb at 2.66–2.68 Å, 1 K at 3.81 Å
Sb ×4 at 0.8302 0.7500 0.4000; neighbours 2 Al at 2.66 Å, 1 Sb at 2.84 Å, 3 K at 3.61–3.63 Å
Sb ×4 at 0.3863 0.7500 0.7757; neighbours 1 Al at 2.66 Å, 2 Sb at 2.86 Å, 2 K at 3.57 Å
Sb ×4 at 0.5382 0.7500 0.5499; neighbours 1 Al at 2.68 Å, 2 Sb at 2.86 Å, 3 K at 3.63–4.26 Å
Sb ×4 at 0.9291 0.7500 0.2513; neighbours 3 Sb at 2.84–2.86 Å, 2 K at 4.12–4.20 Å
Volume 192.4 Å³ per formula unit, formation energy -1.74 eV per formula unit

MgV4O5F7
Space group P1 (No. 1), 17 atoms in the conventional cell
Cell: a = 5.089 Å, b = 5.268 Å, c = 8.785 Å, α = 73.48 °, β = 89.12 °, γ = 62.93 °
Mg ×1 at 0.7957 0.4035 0.5972; neighbours 4 F at 1.97–2.08 Å, 2 O at 1.98–2.07 Å
V ×1 at 0.2533 0.4782 0.7496; neighbours 3 O at 1.77–1.88 Å, 3 F at 1.97–2.05 Å
V ×1 at 0.4250 0.0386 0.4889; neighbours 3 O at 1.65–1.87 Å, 3 F at 2.03–2.22 Å
V ×1 at 0.7625 0.5183 0.2252; neighbours 2 O at 1.61–1.97 Å, 4 F at 1.91–2.20 Å
V ×1 at 0.0337 0.0035 0.9986; neighbours 2 O at 1.82–2.06 Å, 4 F at 1.89–2.04 Å
O ×1 at 0.2330 0.2465 0.6272; neighbours 2 V at 1.84–1.88 Å, 1 Mg at 1.98 Å
O ×1 at 0.1801 0.2653 0.9235; neighbours 2 V at 1.77–1.82 Å
O ×1 at 0.1738 0.2333 0.3275; neighbours 2 V at 1.65–1.97 Å
O ×1 at 0.8379 0.7332 0.0822; neighbours 2 V at 1.61–2.06 Å
O ×1 at 0.3580 0.7133 0.5916; neighbours 2 V at 1.83–1.87 Å, 1 Mg at 2.07 Å
F ×1 at 0.6786 0.2503 0.4440; neighbours 1 Mg at 1.97 Å, 2 V at 2.03–2.20 Å
F ×1 at 0.7070 0.2248 0.8072; neighbours 1 Mg at 1.97 Å, 2 V at 2.04 Å
F ×1 at 0.2479 0.7383 0.8822; neighbours 2 V at 1.89–2.03 Å
F ×1 at 0.8278 0.7351 0.6678; neighbours 2 V at 1.97–2.22 Å, 1 Mg at 2.08 Å
F ×1 at 0.7322 0.7235 0.3869; neighbours 2 V at 1.98–2.11 Å, 1 Mg at 2.03 Å
F ×1 at 0.7666 0.2349 0.1282; neighbours 2 V at 1.91–1.97 Å
F ×1 at 0.3370 0.7343 0.1865; neighbours 2 V at 1.91–1.97 Å
Volume 199.3 Å³ per formula unit, formation energy -48.78 eV per formula unit